Mixtures of solids and their lowest-energy products at 0 K (calculated, machine-learned potential)

2 EuCl2 + SbCl5 → 2 EuCl3 + SbCl3   −128 ± 8 kJ/mol
6 CaO + 5 Sb2O3 → 4 Sb + 3 Ca2Sb2O7   −447 ± 70 kJ/mol
ScCl3 + RuCl3: no products of lower energy found
CdO + IrO2: no products of lower energy found

LuCl3 + HfCl4: no products of lower energy found
LaBr3 + NaBr: no products of lower energy found
YI3 + MnI2: no products of lower energy found
RuCl3 + Cr ⟶ Ru + CrCl3   -3.07 ± 0.1 eV

LaBr3 + CaBr2: no products of lower energy found
CdI2 + BI3: no products of lower energy found
RuSe2 + Th -> Ru + ThSe2   -4.38 ± 0.15 eV

HgTe + ZnTe: no products of lower energy found
BiCl3 + EuCl2: no products of lower energy found
PmBr3 + KBr: no products of lower energy found

Ho2Se3 + 3 Eu = 2 Ho + 3 EuSe
Formation energies (eV): Ho2Se3 -10.757; Eu 0.000; Ho 0.000; EuSe -4.732.
ΔE = 2×(0.000) + 3×(-4.732) − 1×(-10.757) − 3×(0.000) ≈ -3.44 ± 0.3 eV

EuN + ErN: no products of lower energy found

HoN + CrN: no products of lower energy found

2 HBr + 2 Cu = H2 + 2 CuBr
Formation energies (eV): HBr -0.58; Cu 0.00; H2 0.00; CuBr -1.02.
ΔE = 1×(0.00) + 2×(-1.02) − 2×(-0.58) − 2×(0.00) = -0.88 ± 0.3 eV

Ho2Se3 + PtSe2: no products of lower energy found

BF3 + NdF3: no products of lower energy found

OsCl4 + NdCl3: no products of lower energy found
OsSe2 + Zr → Os + ZrSe2   −85 ± 4 kcal/mol
2 CrBr3 + 3 Ba → 2 Cr + 3 BaBr2   −350 ± 5 kcal/mol